# Crystal structures (computed, ±0.05 eV/atom)

LiC6N9Cl
Space group Cmc2_1 (No. 36), 68 atoms in the conventional cell
Cell: a = 14.232 Å, b = 8.380 Å, c = 6.420 Å
Li ×4; neighbours 2 N at 1.94 Å, 1 Cl at 2.75 Å
C ×8; neighbours 3 N at 1.32–1.40 Å
C ×8; neighbours 3 N at 1.34–1.36 Å
C ×8; neighbours 3 N at 1.35 Å
N ×4; neighbours 2 C at 1.40 Å, 1 Cl at 1.70 Å
N ×8; neighbours 2 C at 1.36 Å
N ×8; neighbours 2 C at 1.32–1.36 Å, 1 Li at 1.94 Å
N ×8; neighbours 2 C at 1.34 Å
N ×8; neighbours 2 C at 1.32–1.35 Å
Cl ×4; neighbours 1 N at 1.70 Å, 1 Li at 2.75 Å
Volume 191.4 Å³ per formula unit, formation energy 0.290 eV/atom

NaLiFe2Si4O12
Space group C2 (No. 5), 40 atoms in the conventional cell
Cell: a = 9.603 Å, b = 8.704 Å, c = 5.281 Å, β = 108.72 °
Na ×2; neighbours 8 O at 2.34–2.88 Å
Li ×2; neighbours 4 O at 2.02–2.20 Å
Fe ×2; neighbours 6 O at 1.92–2.10 Å
Fe ×2; neighbours 6 O at 1.91–2.12 Å
Si ×4; neighbours 4 O at 1.60–1.63 Å
Si ×4; neighbours 4 O at 1.60–1.64 Å
O ×4; neighbours 1 Si at 1.63 Å, 2 Fe at 2.02–2.10 Å, 1 Na at 2.34 Å
O ×4; neighbours 1 Si at 1.63 Å, 2 Fe at 2.02–2.12 Å, 1 Li at 2.02 Å
O ×4; neighbours 1 Si at 1.60 Å, 1 Fe at 1.92 Å, 1 Li at 2.20 Å
O ×4; neighbours 2 Si at 1.63 Å, 1 Na at 2.37 Å
O ×4; neighbours 1 Si at 1.60 Å, 1 Fe at 1.91 Å, 1 Na at 2.34 Å
O ×4; neighbours 2 Si at 1.62 Å, 1 Na at 2.88 Å
Volume 209.0 Å³ per formula unit, formation energy -2.714 eV/atom

PdThO3
Space group Cm (No. 8), 10 atoms in the conventional cell
Cell: a = 6.837 Å, b = 4.047 Å, c = 4.993 Å, β = 96.29 °
Th ×2; neighbours 8 O at 2.37–2.50 Å
Pd ×2; neighbours 4 O at 1.99–2.02 Å
O ×2; neighbours 1 Pd at 1.99 Å, 3 Th at 2.38–2.43 Å
O ×2; neighbours 1 Pd at 1.99 Å, 3 Th at 2.37–2.43 Å
O ×2; neighbours 2 Pd at 2.02 Å, 2 Th at 2.50 Å
Volume 68.7 Å³ per formula unit, formation energy -2.595 eV/atom

BaCr2O7
Space group C2/c (No. 15), 160 atoms in the conventional cell
Cell: a = 16.191 Å, b = 16.529 Å, c = 9.386 Å, β = 93.03 °
Ba ×4; neighbours 10 O at 2.73–3.07 Å
Ba ×4; neighbours 10 O at 2.68–3.19 Å
Ba ×8; neighbours 10 O at 2.70–3.35 Å
Cr ×8; neighbours 4 O at 1.61–1.76 Å
Cr ×8; neighbours 4 O at 1.61–1.76 Å
Cr ×8; neighbours 4 O at 1.61–1.76 Å
Cr ×8; neighbours 4 O at 1.60–1.77 Å
O ×8; neighbours 1 Cr at 1.63 Å, 2 Ba at 2.73–3.07 Å
O ×8; neighbours 1 Cr at 1.63 Å, 2 Ba at 2.74–2.94 Å
O ×8; neighbours 1 Cr at 1.61 Å, 1 Ba at 2.72 Å
O ×8; neighbours 2 Cr at 1.76 Å
O ×8; neighbours 1 Cr at 1.64 Å, 2 Ba at 2.76–2.79 Å
O ×8; neighbours 1 Cr at 1.61 Å, 2 Ba at 2.70–3.35 Å
O ×8; neighbours 1 Cr at 1.61 Å, 1 Ba at 2.68 Å
O ×8; neighbours 1 Cr at 1.63 Å, 2 Ba at 2.75–2.80 Å
O ×8; neighbours 1 Cr at 1.63 Å, 2 Ba at 2.80–3.19 Å
O ×8; neighbours 1 Cr at 1.61 Å, 1 Ba at 2.81 Å
O ×8; neighbours 2 Cr at 1.76 Å
O ×8; neighbours 1 Cr at 1.63 Å, 2 Ba at 2.79–2.91 Å
O ×8; neighbours 1 Cr at 1.63 Å, 2 Ba at 2.76–2.87 Å
O ×8; neighbours 1 Cr at 1.60 Å, 1 Ba at 2.82 Å
Volume 156.8 Å³ per formula unit, formation energy -2.116 eV/atom

NaTaN2
Space group R-3m (No. 166), 12 atoms in the conventional cell
Cell: a = 3.114 Å, c = 16.875 Å
Na ×3; neighbours 6 N at 2.49 Å
Ta ×3; neighbours 6 N at 2.10 Å
N ×6; neighbours 3 Ta at 2.10 Å, 3 Na at 2.49 Å
Volume 47.2 Å³ per formula unit, formation energy -0.971 eV/atom

CaTiAsO5
Space group P2_1 (No. 4), 32 atoms in the conventional cell
Cell: a = 5.901 Å, b = 7.701 Å, c = 9.172 Å, β = 92.87 °
Ca ×2; neighbours 6 O at 2.33–2.59 Å
Ca ×2; neighbours 7 O at 2.35–2.93 Å
Ti ×2; neighbours 6 O at 1.77–2.15 Å, 1 Ti at 2.84 Å
Ti ×2; neighbours 6 O at 1.77–2.13 Å, 1 Ti at 2.84 Å
As ×2; neighbours 3 O at 1.73–1.84 Å
As ×2; neighbours 4 O at 1.67–1.70 Å
O ×2; neighbours 2 Ti at 1.84–1.91 Å, 1 Ca at 2.36 Å
O ×2; neighbours 1 As at 1.70 Å, 2 Ti at 2.08–2.15 Å
O ×2; neighbours 1 As at 1.73 Å, 2 Ca at 2.35–2.42 Å
O ×2; neighbours 1 As at 1.67 Å, 2 Ca at 2.33–2.45 Å
O ×2; neighbours 1 As at 1.83 Å, 1 Ti at 1.91 Å, 1 Ca at 2.57 Å
O ×2; neighbours 1 As at 1.68 Å, 1 Ti at 2.09 Å, 1 Ca at 2.37 Å
O ×2; neighbours 1 As at 1.84 Å, 1 Ti at 1.93 Å, 2 Ca at 2.41–2.59 Å
O ×2; neighbours 1 As at 1.68 Å, 1 Ti at 2.08 Å, 2 Ca at 2.51–2.93 Å
O ×2; neighbours 2 Ti at 1.77–2.10 Å, 1 Ca at 2.45 Å
O ×2; neighbours 2 Ti at 1.77–2.13 Å, 1 Ca at 2.51 Å
Volume 104.1 Å³ per formula unit, formation energy -2.667 eV/atom

Sr3MgO4
Space group Cmm2 (No. 35), 16 atoms in the conventional cell
Cell: a = 7.072 Å, b = 9.660 Å, c = 3.634 Å
Sr ×4; neighbours 6 O at 2.44–2.55 Å
Sr ×2; neighbours 6 O at 2.44–2.67 Å
Mg ×2; neighbours 4 O at 2.07–2.21 Å
O ×4; neighbours 1 Mg at 2.07 Å, 4 Sr at 2.44–2.64 Å
O ×4; neighbours 1 Mg at 2.21 Å, 5 Sr at 2.55–2.67 Å
Volume 124.1 Å³ per formula unit, formation energy -2.915 eV/atom

Rb2Cu3P4O14
Space group P2_1/c (No. 14), 46 atoms in the conventional cell
Cell: a = 7.707 Å, b = 10.479 Å, c = 7.748 Å, β = 103.54 °
Rb ×4; neighbours 12 O at 2.87–3.63 Å
Cu ×2; neighbours 4 O at 1.94 Å
Cu ×4; neighbours 4 O at 1.92–1.96 Å
P ×4; neighbours 4 O at 1.51–1.61 Å
P ×4; neighbours 4 O at 1.50–1.62 Å
O ×4; neighbours 1 P at 1.51 Å, 1 Cu at 1.96 Å, 1 Rb at 3.13 Å
O ×4; neighbours 1 P at 1.52 Å, 1 Cu at 1.94 Å, 2 Rb at 2.97–3.63 Å
O ×4; neighbours 1 P at 1.52 Å, 1 Cu at 1.92 Å, 2 Rb at 2.87–3.50 Å
O ×4; neighbours 1 P at 1.52 Å, 1 Cu at 1.96 Å, 2 Rb at 3.05–3.56 Å
O ×4; neighbours 2 P at 1.61 Å, 1 Rb at 3.54 Å
O ×4; neighbours 1 P at 1.50 Å, 1 Cu at 1.93 Å, 2 Rb at 3.23–3.26 Å
O ×4; neighbours 1 P at 1.52 Å, 1 Cu at 1.95 Å, 2 Rb at 2.96–3.02 Å
Volume 304.1 Å³ per formula unit, formation energy -2.154 eV/atom